Crystal structures of Ba2CaY2Fe4O10 (computed, ±3 kcal/mol)

a) Cm, 280.9 Å³ per formula unit, energy above the lowest 18.7 kcal/mol; a = 18.887 Å, b = 3.815 Å, c = 7.798 Å, β = 90.4 °
   Ba: 5 to 7 O at 2.62–2.84 Å
   Ca: 6 O at 2.32–2.53 Å
   Y: 7 to 8 O at 2.22–3.18 Å
   Fe: 4 to 5 O at 1.92–2.13 Å
   O: 1 to 2 Fe at 1.92–2.13 Å, 0 to 2 Y at 2.22–3.18 Å, 0 to 4 Ba at 2.62–2.84 Å, 0 to 2 Ca at 2.32–2.53 Å
b) Pm, 287.3 Å³ per formula unit, energy above the lowest 0.0 kcal/mol; a = 8.413 Å, b = 3.506 Å, c = 9.928 Å, β = 101.2 °
   Ba: 7 O at 2.62–3.03 Å
   Ca: 6 O at 2.32–2.57 Å
   Y: 6 O at 2.18–2.39 Å
   Fe: 3 to 5 O at 1.88–2.31 Å
   O: 0 to 2 Fe at 1.88–2.31 Å, 0 to 2 Y at 2.18–2.39 Å, 0 to 4 Ba at 2.62–3.03 Å, 0 to 2 Ca at 2.32–2.57 Å

* * *

Crystal structures of BaMg6YO8 (±7 meV/atom)

1) P4mm, 230.8 Å³ per formula unit, relative energy 0 meV/atom; a = 4.130 Å, c = 13.530 Å
   Ba: 4 O at 2.57 Å
   Y: 5 O at 2.17–2.33 Å
   Mg: 5 to 6 O at 2.00–2.53 Å
   O: 0 to 6 Mg at 2.00–2.53 Å, 0 to 2 Y at 2.17–2.33 Å, 0 to 2 Ba at 2.57 Å

2) Cm, 220.7 Å³ per formula unit, relative energy 67 meV/atom; a = 6.047 Å, b = 6.047 Å, c = 12.068 Å, β = 90.1 °
   Ba: 4 O at 2.54 Å
   Y: 6 O at 2.14–2.32 Å
   Mg: 5 to 6 O at 1.98–2.52 Å
   O: 3 to 6 Mg at 1.98–2.52 Å, 0 to 2 Y at 2.14–2.32 Å, 0 to 2 Ba at 2.54 Å

* * *

Crystal structures of Ba2Cu3YO6

1) I-4m2, 208.8 Å³ per formula unit, energy above the lowest 205 meV/atom; a = 3.784 Å, c = 29.153 Å
   Ba: 8 O at 2.75–2.78 Å
   Y: 4 O at 2.15 Å
   Cu: 2 to 4 O at 1.78–1.89 Å
   O: 1 to 2 Cu at 1.78–1.89 Å, 0 to 4 Ba at 2.75–2.78 Å, 0 to 2 Y at 2.15 Å

2) P4/mmm, 173.8 Å³ per formula unit, energy above the lowest 0 meV/atom; a = 3.840 Å, c = 11.788 Å
   Ba: 8 O at 2.76–2.89 Å
   Y: 8 O at 2.39 Å
   Cu: 2 to 5 O at 1.81–2.45 Å
   O: 2 Cu at 1.81–2.45 Å, 0 to 2 Y at 2.39 Å, 2 to 4 Ba at 2.76–2.89 Å

3) Pmm2, 172.0 Å³ per formula unit, energy above the lowest 126 meV/atom; a = 3.826 Å, b = 3.849 Å, c = 11.679 Å
   Ba: 8 to 10 O at 2.71–3.30 Å
   Y: 6 O at 2.16–2.42 Å
   Cu: 3 to 5 O at 1.91–2.14 Å
   O: 2 Cu at 1.91–2.14 Å, 2 to 4 Ba at 2.71–3.30 Å, 0 to 2 Y at 2.16–2.42 Å

* * *

Crystal structures of Ba2YV3O8 (±2 kcal/mol)

A) Pmmm, 178.5 Å³ per formula unit, relative energy 1.4 kcal/mol; a = 3.853 Å, b = 3.998 Å, c = 11.584 Å
   Ba: 12 O at 2.72–3.21 Å
   Y: 8 O at 2.40 Å
   V: 5 to 6 O at 1.84–2.11 Å
   O: 2 V at 1.84–2.11 Å, 2 to 4 Ba at 2.72–3.21 Å, 0 to 2 Y at 2.40 Å
B) I4/mcm, 179.7 Å³ per formula unit, relative energy 0.0 kcal/mol; a = 5.553 Å, c = 23.304 Å
   Ba: 12 O at 2.75–3.20 Å
   Y: 8 O at 2.40 Å
   V: 5 to 6 O at 1.84–2.12 Å
   O: 2 V at 1.84–2.12 Å, 2 to 4 Ba at 2.75–3.20 Å, 0 to 2 Y at 2.40 Å

* * *

Crystal structures of BaY2F8 (±7 meV/atom)

a) P4/mmm, 180.5 Å³ per formula unit, energy above the lowest 107 meV/atom
   Ba: 8 F at 2.65 Å
   Y: 8 F at 2.28 Å
   F: 2 Y at 2.28 Å, 1 Ba at 2.65 Å
b) I-42m, 191.2 Å³ per formula unit, energy above the lowest 141 meV/atom
   Ba: 8 F at 2.49–2.99 Å
   Y: 6 F at 2.09–2.23 Å
   F: 1 Y at 2.09 Å, 1 Ba at 2.49 Å
   F: 2 Y at 2.23 Å, 1 Ba at 2.99 Å
c) C2/m, 151.6 Å³ per formula unit, energy above the lowest 0 meV/atom
   Ba: 12 F at 2.70–2.91 Å
   Y: 8 F at 2.23–2.31 Å
   F: 2 Y at 2.27–2.31 Å, 2 Ba at 2.84–2.91 Å
   F: 2 Y at 2.25 Å, 1 Ba at 2.72 Å
   F: 2 Y at 2.23 Å, 1 Ba at 2.70 Å

* * *

Crystal structures of Ba10Cu15Y5O34

1) P1, 903.8 Å³ per formula unit, energy above the lowest 155 meV/atom; a = 8.306 Å, b = 8.859 Å, c = 12.940 Å, α = 73.8 °, β = 81.9 °, γ = 84.9 °
   Ba: 9 to 10 O at 2.64–3.57 Å
   Y: 5 to 6 O at 2.13–2.40 Å
   Cu: 3 to 5 O at 1.76–2.37 Å
   O: 1 to 2 Cu at 1.76–2.37 Å, 0 to 4 Ba at 2.64–3.57 Å, 0 to 2 Y at 2.13–2.40 Å
2) P-1, 859.7 Å³ per formula unit, energy above the lowest 0 meV/atom; a = 8.535 Å, b = 8.646 Å, c = 12.280 Å, α = 73.5 °, β = 81.7 °, γ = 89.0 °
   Ba: 9 to 10 O at 2.69–2.99 Å
   Y: 8 O at 2.36–2.41 Å
   Cu: 3 to 5 O at 1.81–2.38 Å
   O: 2 Cu at 1.81–2.38 Å, 0 to 2 Y at 2.36–2.41 Å, 2 to 4 Ba at 2.69–2.99 Å

* * *

Relaxed crystal structures (±0.07 eV per atom)

BaY2S4
Space group Pnma (No. 62), 28 atoms in the conventional cell
Cell: a = 12.161 Å, b = 4.013 Å, c = 14.441 Å
Ba ×4 at 0.7579 0.2500 0.8377; neighbours 8 S at 3.17–3.35 Å
Y ×4 at 0.9208 0.2500 0.1014; neighbours 6 S at 2.70–2.76 Å
Y ×4 at 0.9330 0.2500 0.6086; neighbours 6 S at 2.69–2.75 Å
S ×4 at 0.7928 0.7500 0.6645; neighbours 3 Y at 2.75 Å, 2 Ba at 3.24 Å
S ×4 at 0.8745 0.7500 0.9763; neighbours 3 Y at 2.73–2.76 Å, 2 Ba at 3.17 Å
S ×4 at 0.9174 0.2500 0.4228; neighbours 3 Y at 2.69–2.75 Å, 2 Ba at 3.17 Å
S ×4 at 0.5224 0.2500 0.7170; neighbours 3 Y at 2.70–2.74 Å, 2 Ba at 3.31–3.35 Å
Volume 176.2 Å³ per formula unit, formation energy -17.63 eV per formula unit

Ba2HoSbO6
Space group Fm-3m (No. 225), 40 atoms in the conventional cell
Cell: a = 8.384 Å
Ba ×8 at 0.7500 0.2500 0.7500; neighbours 12 O at 2.97 Å
Ho ×4 at 0.5000 0.0000 0.0000; neighbours 6 O at 2.21 Å
Sb ×4 at 0.0000 0.0000 0.0000; neighbours 6 O at 1.98 Å
O ×24 at 0.0000 0.2362 0.0000; neighbours 1 Sb at 1.98 Å, 1 Ho at 2.21 Å, 4 Ba at 2.97 Å
Volume 147.4 Å³ per formula unit, formation energy -30.58 eV per formula unit

Na4MgO3
Space group Cc (No. 9), 32 atoms in the conventional cell
Cell: a = 11.040 Å, b = 5.839 Å, c = 8.016 Å, β = 112.46 °
Na ×4 at 0.6989 0.7742 0.1610; neighbours 4 O at 2.34–2.50 Å
Na ×4 at 0.6221 0.6478 0.4615; neighbours 4 O at 2.26–2.59 Å
Na ×4 at 0.8799 0.1454 0.0703; neighbours 3 O at 2.20–2.26 Å
Na ×4 at 0.7863 0.3366 0.3627; neighbours 4 O at 2.32–2.41 Å
Mg ×4 at 0.5229 0.1448 0.2462; neighbours 3 O at 1.90 Å
O ×4 at 0.6813 0.9994 0.4002; neighbours 1 Mg at 1.91 Å, 5 Na at 2.26–2.42 Å
O ×4 at 0.8541 0.5077 0.1516; neighbours 1 Mg at 1.90 Å, 5 Na at 2.26–2.59 Å
O ×4 at 0.5621 0.4491 0.1941; neighbours 1 Mg at 1.91 Å, 5 Na at 2.20–2.50 Å
Volume 119.4 Å³ per formula unit, formation energy -14.01 eV per formula unit

MnBi3
Space group Pm-3m (No. 221), 4 atoms in the conventional cell
Cell: a = 4.825 Å
Mn ×1 at 0.0000 0.0000 0.0000; neighbours 12 Bi at 3.41 Å
Bi ×3 at 0.0000 0.5000 0.5000; neighbours 8 Bi at 3.41 Å, 4 Mn at 3.41 Å
Volume 112.4 Å³ per formula unit, formation energy 1.04 eV per formula unit

CaNi3P4O14
Space group P2_1/c (No. 14), 44 atoms in the conventional cell
Cell: a = 7.286 Å, b = 7.540 Å, c = 9.344 Å, β = 111.91 °
Ca ×2 at 0.0000 0.0000 0.5000; neighbours 8 O at 2.42–2.66 Å
Ni ×4 at 0.6850 0.1269 0.0254; neighbours 6 O at 2.03–2.13 Å
Ni ×2 at 0.5000 0.0000 0.5000; neighbours 6 O at 2.03–2.11 Å
P ×4 at 0.0969 0.9339 0.2028; neighbours 4 O at 1.51–1.59 Å
P ×4 at 0.3803 0.2052 0.1917; neighbours 4 O at 1.51–1.59 Å
O ×4 at 0.3312 0.3795 0.1066; neighbours 1 P at 1.51 Å, 1 Ni at 2.06 Å, 1 Ca at 2.42 Å
O ×4 at 0.7725 0.3800 0.1308; neighbours 1 P at 1.54 Å, 2 Ni at 2.11–2.13 Å, 1 Ca at 2.56 Å
O ×4 at 0.1208 0.8072 0.0863; neighbours 1 P at 1.51 Å, 1 Ni at 2.11 Å, 1 Ca at 2.50 Å
O ×4 at 0.1728 0.1237 0.1753; neighbours 2 P at 1.59 Å
O ×4 at 0.8905 0.5261 0.6950; neighbours 1 P at 1.51 Å, 1 Ni at 2.08 Å, 1 Ca at 2.66 Å
O ×4 at 0.5089 0.7867 0.6352; neighbours 1 P at 1.52 Å, 2 Ni at 2.03 Å
O ×4 at 0.4710 0.4238 0.6123; neighbours 1 P at 1.52 Å, 2 Ni at 2.04 Å
Volume 238.1 Å³ per formula unit, formation energy -52.82 eV per formula unit

Ni2ThH2
Space group P6/mmm (No. 191), 5 atoms in the conventional cell
Cell: a = 4.296 Å, c = 3.547 Å
Th ×1 at 0.0000 0.0000 0.0000; neighbours 6 H at 2.48 Å
Ni ×2 at 0.6667 0.3333 0.5000; neighbours 2 H at 1.77 Å
H ×2 at 0.3333 0.6667 0.0000; neighbours 2 Ni at 1.77 Å, 3 Th at 2.48 Å
Volume 56.7 Å³ per formula unit, formation energy -1.89 eV per formula unit

* * *

Crystal structures of Ba2YMn3O7 (±2 kcal/mol)

1) Pmmm, 177.1 Å³ per formula unit, relative energy 2.7 kcal/mol
   Ba: 10 O at 2.78–3.03 Å
   Y: 8 O at 2.40–2.42 Å
   Mn: 4 to 5 O at 1.90–2.08 Å
   O: 2 Mn at 1.90–2.08 Å, 2 to 4 Ba at 2.78–3.03 Å, 0 to 2 Y at 2.40–2.42 Å
2) Fmmm, 178.9 Å³ per formula unit, relative energy 0.0 kcal/mol
   Ba: 10 O at 2.77–3.11 Å
   Y: 8 O at 2.38–2.43 Å
   Mn: 4 to 5 O at 1.90–2.14 Å
   O: 2 Mn at 1.90–2.14 Å, 2 to 4 Ba at 2.77–3.11 Å, 0 to 2 Y at 2.38–2.43 Å
3) Cmmm, 177.8 Å³ per formula unit, relative energy 0.9 kcal/mol
   Ba: 10 O at 2.76–3.18 Å
   Y: 8 O at 2.35–2.50 Å
   Mn: 4 to 5 O at 1.90–2.13 Å
   O: 2 Mn at 1.90–2.13 Å, 2 to 4 Ba at 2.76–3.18 Å, 0 to 2 Y at 2.35–2.50 Å
4) Cmmm, 178.8 Å³ per formula unit, relative energy 0.3 kcal/mol
   Ba: 10 O at 2.77–3.10 Å
   Y: 8 O at 2.39–2.43 Å
   Mn: 4 to 5 O at 1.90–2.13 Å
   O: 2 Mn at 1.90–2.13 Å, 2 to 4 Ba at 2.77–3.10 Å, 0 to 2 Y at 2.39–2.43 Å